Average voltages against Na, lowest structures at 0 K (calculated, from a machine-learned potential)

- V3O7: step V3O7 to Na2V3O7, Na per unit of it 0 to 2, voltage against Na metal 2.83 V, ± 0.13 V
- V3O8: step NaV3O8 to Na5V12O32, Na per unit of it 1 to 1.25, voltage against Na metal 3.33 V, ± 0.3 V
- V3O8: step Na5V12O32 to Na3V3O8, Na per unit of it 1.25 to 3, voltage against Na metal 2.54 V, ± 0.13 V
- V3P2O13: step NaV3P2O13 to Na2V3P2O13, Na per unit of it 1 to 2, voltage against Na metal 4.20 V, ± 0.18 V